Crystal structures (calculated, from a machine-learned potential, ±0.05 eV/atom)

### K3Na2SnAs3
Space group Cmce (No. 64), 72 atoms in the conventional cell
Cell: a = 20.255 Å, b = 6.741 Å, c = 15.262 Å
K ×16 at 0.6670 0.7685 0.6750
K ×8 at 0.0000 0.7623 0.1783
Na ×8 at 0.9189 0.5000 0.5000
Na ×8 at 0.7449 0.0000 0.5000
Sn ×8 at 0.9111 0.5000 0.0000
As ×16 at 0.6591 0.2231 0.1063
As ×8 at 0.5000 0.2056 0.9046
Volume 260.5 Å³ per formula unit, formation energy -0.564 eV/atom

### K38Nb7As24
Space group Cmc2_1 (No. 36), 276 atoms in the conventional cell
Cell: a = 10.407 Å, b = 23.799 Å, c = 35.847 Å
K ×4 at 0.5000 0.1653 0.0970
K ×4 at 0.0000 0.3396 0.9024
K ×8 at 0.2107 0.4019 0.0866
K ×8 at 0.7057 0.1042 0.9130
K ×8 at 0.7189 0.4202 0.3083
K ×8 at 0.2180 0.0794 0.6939
K ×8 at 0.2547 0.3571 0.9811
K ×8 at 0.7345 0.1562 0.0116
K ×8 at 0.2259 0.1834 0.2493
K ×4 at 0.5000 0.2531 0.9900
K ×4 at 0.0000 0.2675 0.0062
K ×4 at 0.0000 0.4330 0.2505
K ×8 at 0.2325 0.1048 0.1659
K ×8 at 0.7282 0.3932 0.8386
K ×8 at 0.8058 0.0038 0.0007
K ×4 at 0.5000 0.0176 0.1571
K ×4 at 0.0000 0.4849 0.8426
K ×4 at 0.5000 0.4869 0.0938
K ×4 at 0.0000 0.0080 0.9137
K ×4 at 0.0000 0.2752 0.1006
K ×4 at 0.5000 0.2466 0.8962
K ×8 at 0.2979 0.2683 0.1574
K ×8 at 0.8002 0.2303 0.8414
K ×4 at 0.0000 0.0795 0.2523
K ×4 at 0.5000 0.2759 0.2486
K ×4 at 0.0000 0.1296 0.0759
Nb ×4 at 0.5000 0.0977 0.2508
Nb ×4 at 0.5000 0.3239 0.0739
Nb ×4 at 0.0000 0.1799 0.9277
Nb ×4 at 0.0000 0.2967 0.2054
Nb ×4 at 0.5000 0.2048 0.7924
Nb ×4 at 0.5000 0.0264 0.0471
Nb ×4 at 0.0000 0.4790 0.9540
As ×8 at 0.2970 0.0377 0.2511
As ×8 at 0.2966 0.2676 0.0639
As ×8 at 0.7989 0.2381 0.9344
As ×4 at 0.0000 0.3739 0.1604
As ×4 at 0.5000 0.1327 0.8411
As ×8 at 0.3019 0.0482 0.0830
As ×8 at 0.8072 0.4605 0.9170
As ×4 at 0.0000 0.1992 0.1780
As ×4 at 0.5000 0.3034 0.8148
As ×4 at 0.5000 0.3706 0.1375
As ×4 at 0.0000 0.1269 0.8665
As ×4 at 0.0000 0.4287 0.0171
As ×4 at 0.5000 0.0761 0.9846
As ×4 at 0.5000 0.3991 0.0267
As ×4 at 0.0000 0.1103 0.9796
As ×4 at 0.5000 0.1600 0.1948
As ×4 at 0.0000 0.3392 0.8063
As ×8 at 0.1901 0.3170 0.2492
Volume 2219.6 Å³ per formula unit, formation energy -0.560 eV/atom

### K9Nb2As6
Space group Pc (No. 7), 34 atoms in the conventional cell
Cell: a = 9.304 Å, b = 9.045 Å, c = 12.704 Å, β = 95.97 °
K ×2 at 0.5865 0.8475 0.8315
K ×2 at 0.9337 0.9183 0.4284
K ×2 at 0.6254 0.9364 0.1046
K ×2 at 0.1755 0.9793 0.7027
K ×2 at 0.0159 0.3126 0.3978
K ×2 at 0.4018 0.3317 0.6608
K ×2 at 0.0741 0.4382 0.0991
K ×2 at 0.4033 0.4359 0.3843
K ×2 at 0.8015 0.4283 0.7788
Nb ×2 at 0.3419 0.8208 0.4487
Nb ×2 at 0.6571 0.3345 0.0536
As ×2 at 0.5880 0.8019 0.3779
As ×2 at 0.8448 0.7956 0.6726
As ×2 at 0.2809 0.9137 0.9679
As ×2 at 0.4102 0.3083 0.1252
As ×2 at 0.1524 0.3222 0.8392
As ×2 at 0.7252 0.4063 0.5198
Volume 531.7 Å³ per formula unit, formation energy -0.561 eV/atom

### K3NbAs2O9
Space group Pnma (No. 62), 60 atoms in the conventional cell
Cell: a = 22.214 Å, b = 5.416 Å, c = 7.833 Å
K ×4 at 0.7972 0.7500 0.9801
K ×4 at 0.4002 0.2500 0.3445
K ×4 at 0.0331 0.2500 0.6182
Nb ×4 at 0.1450 0.7500 0.3109
As ×4 at 0.5597 0.2500 0.3627
As ×4 at 0.7090 0.2500 0.9566
O ×4 at 0.6591 0.2500 0.8007
O ×4 at 0.7180 0.7500 0.4020
O ×8 at 0.1093 0.4943 0.1596
O ×4 at 0.0923 0.7500 0.4740
O ×8 at 0.7986 0.5041 0.5900
O ×4 at 0.5099 0.2500 0.2074
O ×4 at 0.0374 0.2500 0.9381
Volume 235.6 Å³ per formula unit, formation energy -2.140 eV/atom

### K2Nb2As2O11
Space group P2_1 (No. 4), 68 atoms in the conventional cell
Cell: a = 9.872 Å, b = 10.449 Å, c = 10.253 Å, β = 97.12 °
K ×2 at 0.7421 0.2151 0.4711
K ×2 at 0.2571 0.7995 0.0686
K ×2 at 0.4975 0.9987 0.7506
K ×2 at 0.9832 0.0736 0.2439
Nb ×2 at 0.1438 0.0935 0.6152
Nb ×2 at 0.8553 0.9052 0.8860
Nb ×2 at 0.4357 0.3165 0.6038
Nb ×2 at 0.5603 0.6836 0.8961
As ×2 at 0.1103 0.3844 0.4392
As ×2 at 0.8869 0.6109 0.0602
As ×2 at 0.3688 0.0779 0.3935
As ×2 at 0.6329 0.9220 0.1062
O ×2 at 0.3122 0.1900 0.6508
O ×2 at 0.6863 0.8103 0.8512
O ×2 at 0.2085 0.9436 0.6604
O ×2 at 0.7923 0.0543 0.8353
O ×2 at 0.0702 0.3471 0.2770
O ×2 at 0.9290 0.6470 0.2214
O ×2 at 0.4552 0.2130 0.4380
O ×2 at 0.5443 0.7879 0.0622
O ×2 at 0.3662 0.4435 0.7314
O ×2 at 0.6336 0.5570 0.7692
O ×2 at 0.5866 0.2602 0.6929
O ×2 at 0.4121 0.7381 0.8025
O ×2 at 0.2769 0.4102 0.4699
O ×2 at 0.7203 0.5858 0.0299
O ×2 at 0.0434 0.2703 0.5248
O ×2 at 0.9520 0.7208 0.9674
O ×2 at 0.2054 0.0804 0.4224
O ×2 at 0.7968 0.9205 0.0784
O ×2 at 0.9599 0.0275 0.5261
O ×2 at 0.0401 0.9690 0.9746
O ×2 at 0.5460 0.4600 0.5210
O ×2 at 0.4516 0.5404 0.9793
Volume 262.4 Å³ per formula unit, formation energy -2.257 eV/atom

### K6NbAs3O
Space group P2_13 (No. 198), 44 atoms in the conventional cell
Cell: a = 10.965 Å
K ×12 at 0.2828 0.8674 0.0350
K ×4 at 0.6352 0.8648 0.1352
K ×4 at 0.1844 0.8156 0.3156
K ×4 at 0.6529 0.3471 0.8471
Nb ×4 at 0.9280 0.9280 0.9280
As ×12 at 0.8030 0.1128 0.9796
O ×4 at 0.6681 0.1681 0.3319
Volume 329.6 Å³ per formula unit, formation energy -0.895 eV/atom